Solid-state reactions, energies at 0 K (calculated)

2 Cs2S + ZrSe2 = 2 Cs2Se + ZrS2   -21 ± 6 kcal/mol
3 NaBr + ScI3 = 3 NaI + ScBr3   -3 ± 1.7 kcal/mol
2 Na3N + 3 Ag2S = 3 Na2S + 2 Ag3N   -131 ± 13 kcal/mol
2 Gd2S3 + Zr3N4 = 4 GdN + 3 ZrS2   140 ± 13 kcal/mol
Zn3N2 + La2S3 = 3 ZnS + 2 LaN   18 ± 8 kcal/mol
3 Li2Se + 2 NdF3 = 6 LiF + Nd2Se3   -29 ± 12 kcal/mol
3 CaF2 + 2 YCl3 = 3 CaCl2 + 2 YF3   -33 ± 3 kcal/mol
4 LuN + 3 HfBr4 = 4 LuBr3 + Hf3N4   -141 ± 18 kcal/mol
3 CaF2 + La2Se3 = 3 CaSe + 2 LaF3   5 ± 10 kcal/mol
3 SrSe + 2 LuCl3 = 3 SrCl2 + Lu2Se3   -60 ± 10 kcal/mol